## Relaxed crystal structures (computed, ±0.7 kcal/mol per atom)

### Co2OF3
Space group Pm (No. 6), 24 atoms in the conventional cell
Cell: a = 6.187 Å, b = 6.689 Å, c = 7.042 Å, β = 115.20 °
Co ×1 at 0.7594 0.5000 0.0039
Co ×1 at 0.2412 0.5000 0.0011
Co ×1 at 0.7622 0.5000 0.5277
Co ×1 at 0.4899 0.0000 0.9775
Co ×1 at 0.9994 0.0000 0.0011
Co ×1 at 0.2377 0.5000 0.4772
Co ×1 at 0.5056 0.0000 0.4831
Co ×1 at 0.0021 0.0000 0.5014
O ×1 at 0.8977 0.5000 0.7993
O ×1 at 0.1033 0.5000 0.2054
O ×1 at 0.3682 0.0000 0.6986
O ×1 at 0.6303 0.0000 0.2977
F ×1 at 0.3974 0.5000 0.7949
F ×2 at 0.7517 0.1965 0.0112
F ×2 at 0.2491 0.1962 0.9935
F ×2 at 0.5001 0.3061 0.5028
F ×2 at 0.9999 0.3049 0.5019
F ×1 at 0.8443 0.0000 0.6992
F ×1 at 0.6027 0.5000 0.2100
F ×1 at 0.1571 0.0000 0.3030
Volume 65.9 Å³ per formula unit, formation energy -263 kcal/mol

### Co6O5F7
Space group P1 (No. 1), 18 atoms in the conventional cell
Cell: a = 4.547 Å, b = 5.473 Å, c = 7.598 Å, α = 86.60 °, β = 88.11 °, γ = 87.11 °
Co ×1 at 0.4976 0.4894 0.0077
Co ×1 at 0.5075 0.1626 0.3250
Co ×1 at 0.5519 0.8404 0.6644
Co ×1 at 0.9648 0.3379 0.6778
Co ×1 at 0.0106 0.6666 0.3352
Co ×1 at 0.9660 0.0070 0.9938
O ×1 at 0.8006 0.0344 0.7641
O ×1 at 0.6938 0.5342 0.7772
O ×1 at 0.7039 0.1991 0.1003
O ×1 at 0.7050 0.8720 0.4238
O ×1 at 0.2996 0.4619 0.2360
F ×1 at 0.8005 0.3709 0.4378
F ×1 at 0.8043 0.6973 0.0996
F ×1 at 0.2923 0.1398 0.5631
F ×1 at 0.2928 0.7994 0.9028
F ×1 at 0.2016 0.9612 0.2230
F ×1 at 0.2048 0.2904 0.8956
F ×1 at 0.2024 0.6355 0.5729
Volume 188.4 Å³ per formula unit, formation energy -689 kcal/mol

* * *

## Relaxed crystal structures (±0.03 eV per atom)

Co3O2F4
Space group Pnnm (No. 58), 18 atoms in the conventional cell
Cell: a = 4.580 Å, b = 13.679 Å, c = 3.045 Å
Co ×4 at 0.9400 0.8421 0.0000; neighbours 2 O at 1.90 Å, 4 F at 2.00–2.08 Å
Co ×2 at 0.0000 0.5000 0.0000; neighbours 2 O at 1.82 Å, 4 F at 2.02 Å
O ×4 at 0.2271 0.0968 0.5000; neighbours 3 Co at 1.82–1.90 Å
F ×4 at 0.1593 0.7697 0.5000; neighbours 3 Co at 2.00–2.08 Å
F ×4 at 0.2102 0.4325 0.5000; neighbours 3 Co at 2.02 Å
Volume 95.4 Å³ per formula unit, formation energy -16.02 eV per formula unit

---

Co3O2F4
Space group P1 (No. 1), 18 atoms in the conventional cell
Cell: a = 4.582 Å, b = 5.558 Å, c = 7.621 Å, α = 87.05 °, β = 88.33 °, γ = 88.71 °
Co ×1 at 0.4791 0.5021 0.0145; neighbours 2 O at 1.78–2.04 Å, 4 F at 1.99–2.00 Å
Co ×1 at 0.4934 0.1659 0.3352; neighbours 4 F at 2.01–2.03 Å, 2 O at 2.06–2.11 Å
Co ×1 at 0.5592 0.8355 0.6660; neighbours 3 O at 1.78–1.96 Å, 3 F at 2.07–2.17 Å
Co ×1 at 0.9629 0.3385 0.6800; neighbours 2 O at 1.77–1.93 Å, 4 F at 2.00–2.10 Å
Co ×1 at 0.9964 0.6756 0.3392; neighbours 2 O at 1.78–1.95 Å, 4 F at 2.02–2.05 Å
Co ×1 at 0.9889 0.9946 0.9871; neighbours 5 F at 1.95–2.06 Å, 1 O at 1.95 Å
O ×1 at 0.7964 0.0368 0.7622; neighbours 3 Co at 1.78–1.95 Å
O ×1 at 0.7009 0.5324 0.7782; neighbours 3 Co at 1.77–2.04 Å
O ×1 at 0.7085 0.8575 0.4284; neighbours 3 Co at 1.78–2.06 Å
O ×1 at 0.2944 0.4805 0.2232; neighbours 3 Co at 1.78–2.11 Å
F ×1 at 0.8110 0.3637 0.4357; neighbours 3 Co at 2.00–2.04 Å
F ×1 at 0.8006 0.7001 0.1008; neighbours 3 Co at 2.00–2.05 Å
F ×1 at 0.7032 0.2080 0.0986; neighbours 3 Co at 1.95–2.02 Å
F ×1 at 0.2889 0.1306 0.5715; neighbours 3 Co at 2.01–2.14 Å
F ×1 at 0.3030 0.7927 0.8931; neighbours 3 Co at 1.95–2.07 Å
F ×1 at 0.1957 0.9668 0.2240; neighbours 3 Co at 2.01–2.06 Å
F ×1 at 0.2082 0.2929 0.8934; neighbours 3 Co at 2.00–2.04 Å
F ×1 at 0.2090 0.6258 0.5688; neighbours 3 Co at 2.03–2.17 Å
Volume 96.9 Å³ per formula unit, formation energy -15.97 eV per formula unit